## Crystal structures (computed, ±0.05 eV per atom)

NaFeAs
Space group P4/nmm (No. 129), 6 atoms in the conventional cell, origin choice 2
Cell: a = 3.908 Å, c = 7.081 Å
Na ×2 at 0.7500 0.7500 0.3549; neighbours 5 As at 2.95–3.10 Å, 4 Fe at 3.18 Å, 8 Na at 3.44–3.91 Å
Fe ×2 at 0.7500 0.2500 0.0000; neighbours 4 As at 2.44 Å, 4 Fe at 2.76 Å, 4 Na at 3.18 Å
As ×2 at 0.2500 0.2500 0.2072; neighbours 4 Fe at 2.44 Å, 5 Na at 2.95–3.10 Å
Volume 54.1 Å³ per formula unit, formation energy -0.99 eV per formula unit

Ba2H4B6O13
Space group P2_1 (No. 4), 50 atoms in the conventional cell
Cell: a = 6.791 Å, b = 8.681 Å, c = 8.419 Å, β = 100.72 °
Ba ×2 at 0.6944 0.5670 0.7830; neighbours 10 O at 2.63–3.07 Å
Ba ×2 at 0.7462 0.4269 0.2648; neighbours 12 O at 2.76–3.61 Å
B ×2 at 0.9573 0.2734 0.9537; neighbours 4 O at 1.45–1.50 Å
B ×2 at 0.1455 0.4969 0.0924; neighbours 3 O at 1.36–1.39 Å
B ×2 at 0.4061 0.7034 0.1340; neighbours 4 O at 1.46–1.50 Å
B ×2 at 0.4278 0.7131 0.4436; neighbours 4 O at 1.43–1.51 Å
B ×2 at 0.6403 0.9328 0.5537; neighbours 3 O at 1.36 Å
B ×2 at 0.8671 0.1034 0.4627; neighbours 4 O at 1.45–1.50 Å
H ×2 at 0.9431 0.2990 0.7102; neighbours 1 O at 0.98 Å
H ×2 at 0.6871 0.7649 0.1069; neighbours 1 O at 0.97 Å
H ×2 at 0.8208 0.0190 0.2363; neighbours 1 O at 0.97 Å
H ×2 at 0.1219 0.2277 0.4917; neighbours 1 O at 0.97 Å
O ×2 at 0.0128 0.3473 0.8106; neighbours 1 H at 0.98 Å, 1 B at 1.47 Å, 1 Ba at 2.86 Å
O ×2 at 0.7492 0.2965 0.9667; neighbours 2 B at 1.45–1.47 Å, 2 Ba at 2.76–2.80 Å
O ×2 at 0.0911 0.3431 0.0948; neighbours 2 B at 1.39–1.48 Å, 2 Ba at 2.89–3.05 Å
O ×2 at 0.9972 0.6048 0.0481; neighbours 2 B at 1.38–1.50 Å, 2 Ba at 2.76–3.13 Å
O ×2 at 0.3397 0.5393 0.1401; neighbours 2 B at 1.36–1.50 Å, 1 Ba at 2.93 Å
O ×2 at 0.5854 0.6923 0.0590; neighbours 1 H at 0.97 Å, 1 B at 1.48 Å, 2 Ba at 2.79–2.97 Å
O ×2 at 0.4634 0.7743 0.2935; neighbours 2 B at 1.43–1.46 Å, 2 Ba at 2.79–3.61 Å
O ×2 at 0.4925 0.5515 0.4662; neighbours 2 B at 1.36–1.47 Å, 2 Ba at 2.77–2.85 Å
O ×2 at 0.5622 0.7925 0.5819; neighbours 2 B at 1.37–1.51 Å, 2 Ba at 2.63–2.90 Å
O ×2 at 0.8363 0.9529 0.5421; neighbours 2 B at 1.36–1.50 Å, 1 Ba at 3.00 Å
O ×2 at 0.7817 0.2303 0.5389; neighbours 2 B at 1.45–1.47 Å, 1 Ba at 2.84 Å
O ×2 at 0.0838 0.1202 0.4801; neighbours 1 H at 0.97 Å, 1 B at 1.46 Å, 2 Ba at 2.80–2.94 Å
O ×2 at 0.7639 0.1011 0.2914; neighbours 1 H at 0.97 Å, 1 B at 1.48 Å, 2 Ba at 2.84–3.07 Å
Volume 243.8 Å³ per formula unit, formation energy -63.92 eV per formula unit

NaAg2Sn
Space group Amm2 (No. 38), 8 atoms in the conventional cell
Cell: a = 4.711 Å, b = 3.106 Å, c = 11.063 Å
Na ×2 at 0.5000 0.0000 0.4178; neighbours 7 Ag at 2.88–3.07 Å, 2 Na at 3.11 Å, 4 Sn at 3.38 Å
Ag ×2 at 0.5000 0.0000 0.6780; neighbours 4 Ag at 2.84–3.11 Å, 3 Na at 2.88–3.07 Å, 4 Sn at 3.00 Å
Ag ×2 at 0.0000 0.5000 0.3214; neighbours 4 Ag at 2.84–3.11 Å, 3 Sn at 2.93–3.03 Å, 4 Na at 3.02 Å
Sn ×2 at 0.0000 0.5000 0.5861; neighbours 7 Ag at 2.93–3.03 Å, 2 Sn at 3.11 Å, 4 Na at 3.38 Å
Volume 80.9 Å³ per formula unit, formation energy -0.04 eV per formula unit

Pd4P
Space group Pm (No. 6), 15 atoms in the conventional cell
Cell: a = 5.073 Å, b = 7.469 Å, c = 5.684 Å, β = 90.15 °
P ×1 at 0.5455 0.0000 0.8802; neighbours 8 Pd at 2.28–2.56 Å
P ×1 at 0.0472 0.5000 0.6068; neighbours 9 Pd at 2.26–3.00 Å
P ×1 at 0.4586 0.5000 0.1154; neighbours 9 Pd at 2.25–3.05 Å
Pd ×1 at 0.3454 0.0000 0.5206; neighbours 1 P at 2.28 Å, 12 Pd at 2.73–3.15 Å
Pd ×1 at 0.1299 0.0000 0.0401; neighbours 1 P at 2.30 Å, 12 Pd at 2.78–3.18 Å
Pd ×1 at 0.6233 0.5000 0.4860; neighbours 3 P at 2.26–3.00 Å, 12 Pd at 2.80–3.27 Å
Pd ×1 at 0.8757 0.5000 0.9794; neighbours 3 P at 2.25–3.05 Å, 12 Pd at 2.81–3.23 Å
Pd ×2 at 0.8356 0.1831 0.6702; neighbours 2 P at 2.34–2.62 Å, 11 Pd at 2.73–3.05 Å
Pd ×2 at 0.6709 0.8139 0.1858; neighbours 2 P at 2.31–2.61 Å, 11 Pd at 2.78–3.18 Å
Pd ×2 at 0.1683 0.6928 0.3154; neighbours 2 P at 2.28–2.35 Å, 11 Pd at 2.73–3.27 Å
Pd ×2 at 0.3323 0.3078 0.8216; neighbours 3 P at 2.29–2.56 Å, 11 Pd at 2.81–3.23 Å
Volume 71.8 Å³ per formula unit, formation energy -2.04 eV per formula unit

Mg14MoSn
Space group Amm2 (No. 38), 32 atoms in the conventional cell
Cell: a = 10.226 Å, b = 6.149 Å, c = 10.866 Å
Mg ×2 at 0.0000 0.5000 0.6666; neighbours 12 Mg at 3.07–3.22 Å
Mg ×2 at 0.0000 0.0000 0.6679; neighbours 12 Mg at 3.07–3.19 Å
Mg ×4 at 0.5000 0.7503 0.4156; neighbours 8 Mg at 3.06–3.16 Å, 2 Sn at 3.07–3.18 Å, 2 Mo at 3.11–3.13 Å
Mg ×4 at 0.0000 0.7476 0.4190; neighbours 12 Mg at 3.04–3.21 Å
Mg ×8 at 0.2603 0.7568 0.5843; neighbours 10 Mg at 2.99–3.22 Å, 1 Mo at 3.01 Å, 1 Sn at 3.06 Å
Mg ×4 at 0.2442 0.0000 0.3338; neighbours 11 Mg at 3.08–3.16 Å, 1 Sn at 3.16 Å
Mg ×4 at 0.2583 0.5000 0.3273; neighbours 1 Mo at 3.03 Å, 11 Mg at 3.03–3.21 Å
Sn ×2 at 0.5000 0.5000 0.6712; neighbours 10 Mg at 3.06–3.18 Å, 2 Mo at 3.07 Å
Mo ×2 at 0.5000 0.0000 0.6666; neighbours 10 Mg at 3.01–3.13 Å, 2 Sn at 3.07 Å
Volume 341.6 Å³ per formula unit, formation energy 1.21 eV per formula unit

GdNi10Si2
Space group Immm (No. 71), 26 atoms in the conventional cell
Cell: a = 4.740 Å, b = 7.954 Å, c = 8.228 Å
Gd ×2 at 0.0000 0.0000 0.5000; neighbours 16 Ni at 2.78–3.10 Å, 4 Si at 3.11 Å, 2 Gd at 4.74 Å
Si ×4 at 0.0000 0.5000 0.2455; neighbours 10 Ni at 2.32–2.55 Å, 2 Gd at 3.11 Å
Ni ×4 at 0.5000 0.5000 0.6431; neighbours 11 Ni at 2.35–2.90 Å, 2 Si at 2.54 Å, 1 Gd at 2.94 Å
Ni ×4 at 0.0000 0.3494 0.5000; neighbours 11 Ni at 2.40–2.90 Å, 2 Si at 2.41 Å, 1 Gd at 2.78 Å
Ni ×4 at 0.5000 0.8043 0.5000; neighbours 8 Ni at 2.41–2.69 Å, 2 Si at 2.55 Å, 2 Gd at 2.84 Å
Ni ×8 at 0.7500 0.7500 0.2500; neighbours 2 Si at 2.32 Å, 8 Ni at 2.37–2.50 Å, 2 Gd at 3.10 Å
Volume 155.1 Å³ per formula unit, formation energy -4.98 eV per formula unit